# Relaxed crystal structures (calculated, ±0.03 eV/atom)

MnFe5P6O24
Space group P1 (No. 1), 36 atoms in the conventional cell
Cell: a = 8.219 Å, b = 8.292 Å, c = 8.347 Å, α = 61.40 °, β = 62.06 °, γ = 62.03 °
Mn ×1 at 0.1402 0.1462 0.1454; neighbours 6 O at 1.86–2.20 Å
Fe ×1 at 0.0030 0.9976 0.9961; neighbours 6 O at 1.98–2.11 Å
Fe ×1 at 0.6486 0.6447 0.6458; neighbours 6 O at 1.88–2.12 Å
Fe ×1 at 0.5003 0.5005 0.5003; neighbours 6 O at 2.02–2.08 Å
Fe ×1 at 0.8531 0.8553 0.8533; neighbours 6 O at 1.88–2.12 Å
Fe ×1 at 0.3543 0.3533 0.3539; neighbours 6 O at 1.89–2.12 Å
P ×1 at 0.5445 0.9547 0.2486; neighbours 4 O at 1.51–1.56 Å
P ×1 at 0.2514 0.5453 0.9534; neighbours 4 O at 1.50–1.56 Å
P ×1 at 0.9492 0.2507 0.5499; neighbours 4 O at 1.49–1.56 Å
P ×1 at 0.0502 0.7519 0.4523; neighbours 4 O at 1.50–1.57 Å
P ×1 at 0.7518 0.4526 0.0502; neighbours 4 O at 1.50–1.57 Å
P ×1 at 0.4524 0.0458 0.7465; neighbours 4 O at 1.51–1.55 Å
O ×1 at 0.3276 0.5033 0.1063; neighbours 1 P at 1.50 Å, 1 Fe at 1.89 Å
O ×1 at 0.1060 0.3260 0.5056; neighbours 1 P at 1.51 Å, 1 Fe at 1.89 Å
O ×1 at 0.5024 0.1083 0.3229; neighbours 1 P at 1.51 Å, 1 Fe at 1.89 Å
O ×1 at 0.7489 0.9404 0.0952; neighbours 1 P at 1.56 Å, 2 Fe at 2.05–2.12 Å
O ×1 at 0.3869 0.0004 0.1738; neighbours 1 P at 1.51 Å, 1 Mn at 1.87 Å
O ×1 at 0.5578 0.7501 0.4037; neighbours 1 P at 1.56 Å, 2 Fe at 2.03–2.12 Å
O ×1 at 0.0944 0.7482 0.9408; neighbours 1 P at 1.56 Å, 2 Fe at 2.05–2.08 Å
O ×1 at 0.4033 0.5624 0.7500; neighbours 1 P at 1.55 Å, 2 Fe at 2.08 Å
O ×1 at 0.0053 0.8201 0.6105; neighbours 1 P at 1.50 Å, 1 Fe at 1.90 Å
O ×1 at 0.7447 0.4072 0.5672; neighbours 1 P at 1.56 Å, 2 Fe at 2.03–2.05 Å
O ×1 at 0.0660 0.9111 0.2486; neighbours 1 P at 1.57 Å, 1 Mn at 1.98 Å, 1 Fe at 2.11 Å
O ×1 at 0.8265 0.6074 0.0086; neighbours 1 P at 1.50 Å, 1 Fe at 1.89 Å
O ×1 at 0.1785 0.3868 0.9980; neighbours 1 P at 1.51 Å, 1 Mn at 1.86 Å
O ×1 at 0.9364 0.0953 0.7546; neighbours 1 P at 1.56 Å, 2 Fe at 2.02–2.07 Å
O ×1 at 0.2541 0.5969 0.4368; neighbours 1 P at 1.55 Å, 2 Fe at 2.02–2.12 Å
O ×1 at 0.9845 0.1767 0.4016; neighbours 1 P at 1.49 Å, 1 Mn at 1.98 Å
O ×1 at 0.5968 0.4364 0.2516; neighbours 1 P at 1.55 Å, 2 Fe at 2.08 Å
O ×1 at 0.9100 0.2487 0.0642; neighbours 1 P at 1.57 Å, 1 Mn at 1.98 Å, 1 Fe at 2.11 Å
O ×1 at 0.4398 0.2510 0.5934; neighbours 1 P at 1.55 Å, 2 Fe at 2.05–2.08 Å
O ×1 at 0.6037 0.0018 0.8280; neighbours 1 P at 1.51 Å, 1 Fe at 1.88 Å
O ×1 at 0.2472 0.0560 0.8950; neighbours 1 P at 1.55 Å, 1 Fe at 1.98 Å, 1 Mn at 2.20 Å
O ×1 at 0.5037 0.8920 0.6683; neighbours 1 P at 1.51 Å, 1 Fe at 1.88 Å
O ×1 at 0.8949 0.6802 0.4871; neighbours 1 P at 1.51 Å, 1 Fe at 1.90 Å
O ×1 at 0.6816 0.4947 0.8926; neighbours 1 P at 1.51 Å, 1 Fe at 1.90 Å
Volume 418.7 Å³ per formula unit, formation energy −2.193 eV/atom

CoOF
Space group Pm (No. 6), 24 atoms in the conventional cell
Cell: a = 4.558 Å, b = 2.928 Å, c = 18.139 Å, β = 95.87 °
Co ×1 at 0.9449 0.0000 0.9998; neighbours 3 O at 1.80–1.86 Å, 3 F at 1.93 Å
Co ×1 at 0.9818 0.0000 0.7511; neighbours 2 O at 1.82 Å, 4 F at 1.98 Å
Co ×1 at 0.0110 0.0000 0.5002; neighbours 2 O at 1.83 Å, 4 F at 1.98 Å
Co ×1 at 0.0369 0.0000 0.2486; neighbours 2 O at 1.81–1.84 Å, 4 F at 1.99–2.00 Å
Co ×1 at 0.4678 0.5000 0.8768; neighbours 4 O at 1.86–1.88 Å, 2 F at 2.09–2.15 Å
Co ×1 at 0.4970 0.5000 0.6256; neighbours 4 O at 1.88 Å, 2 F at 2.09 Å
Co ×1 at 0.5261 0.5000 0.3746; neighbours 4 O at 1.88 Å, 2 F at 2.08 Å
Co ×1 at 0.5556 0.5000 0.1232; neighbours 3 O at 1.85–1.88 Å, 3 F at 2.07 Å
O ×1 at 0.7836 0.5000 0.0445; neighbours 3 Co at 1.85 Å
O ×1 at 0.6514 0.0000 0.9254; neighbours 3 Co at 1.80–1.86 Å
O ×1 at 0.7146 0.0000 0.4244; neighbours 3 Co at 1.83–1.88 Å
O ×1 at 0.7361 0.0000 0.1752; neighbours 3 Co at 1.81–1.88 Å
O ×1 at 0.6881 0.0000 0.6749; neighbours 3 Co at 1.82–1.88 Å
O ×1 at 0.2748 0.0000 0.8280; neighbours 3 Co at 1.83–1.88 Å
O ×1 at 0.3060 0.0000 0.5764; neighbours 3 Co at 1.83–1.88 Å
O ×1 at 0.3386 0.0000 0.3243; neighbours 3 Co at 1.84–1.88 Å
F ×1 at 0.7805 0.5000 0.7999; neighbours 3 Co at 1.98–2.09 Å
F ×1 at 0.8108 0.5000 0.5492; neighbours 3 Co at 1.98–2.09 Å
F ×1 at 0.8436 0.5000 0.2997; neighbours 3 Co at 1.99–2.08 Å
F ×1 at 0.2808 0.0000 0.0740; neighbours 3 Co at 1.93–2.07 Å
F ×1 at 0.1384 0.5000 0.9533; neighbours 3 Co at 1.95–2.15 Å
F ×1 at 0.1840 0.5000 0.7026; neighbours 3 Co at 1.98–2.10 Å
F ×1 at 0.2108 0.5000 0.4510; neighbours 3 Co at 1.98–2.10 Å
F ×1 at 0.2367 0.5000 0.1973; neighbours 3 Co at 2.00–2.08 Å
Volume 30.1 Å³ per formula unit, formation energy −1.543 eV/atom